## Solid-state reactions, energies at 0 K (calculated)

AuCl3 + TeCl4 = AuTeCl7
Formation energies (kcal/mol): AuCl3 -29; TeCl4 -78; AuTeCl7 -111.
ΔE = 1×(-111) − 1×(-29) − 1×(-78) = -4 ± 6 kcal/mol

5 P2O5 + Dy2O3 = 2 DyP5O14
Formation energies (kcal/mol): P2O5 -363.7; Dy2O3 -447.3; DyP5O14 -1230.0.
ΔE = 2×(-1230.0) − 5×(-363.7) − 1×(-447.3) ≈ -194 ± 15 kcal/mol

RbBr + NiBr2 = RbNiBr3
Formation energies (kcal/mol): RbBr -93; NiBr2 -49; RbNiBr3 -144.
ΔE = 1×(-144) − 1×(-93) − 1×(-49) = -2 ± 0.8 kcal/mol

Li2S + FeS = Li2FeS2
Formation energies (kcal/mol): Li2S -107; FeS -21; Li2FeS2 -124.
ΔE = 1×(-124) − 1×(-107) − 1×(-21) = 4 ± 3 kcal/mol

ThS2 + Ce2S3 = Ce2ThS5
Formation energies (kcal/mol): ThS2 -159.491; Ce2S3 -284.184; Ce2ThS5 -448.159.
ΔE = 1×(-448.159) − 1×(-159.491) − 1×(-284.184) ≈ -4 ± 4 kcal/mol

Ta2O5 + 2 EuO = Eu2Ta2O7
Formation energies (kcal/mol): Ta2O5 -495.3; EuO -142.5; Eu2Ta2O7 -847.6.
ΔE = 1×(-847.6) − 1×(-495.3) − 2×(-142.5) ≈ -67 ± 4 kcal/mol

B2O3 + 3 Fe2O3 = 2 Fe3BO6
Formation energies (kcal/mol): B2O3 -309.47; Fe2O3 -198.44; Fe3BO6 -455.08.
ΔE = 2×(-455.08) − 1×(-309.47) − 3×(-198.44) ≈ -5 ± 8 kcal/mol

GaI3 + TlI = TlGaI4
Formation energies (kcal/mol): GaI3 -53.7; TlI -29.5; TlGaI4 -90.1.
ΔE = 1×(-90.1) − 1×(-53.7) − 1×(-29.5) ≈ -7 ± 1 kcal/mol